# Crystal structures (computed, ±0.7 kcal/mol per atom)

SmAsO4
Space group I4_1/a (No. 88), 24 atoms in the conventional cell, origin choice 2
Cell: a = 5.052 Å, c = 11.395 Å
Sm ×4 at 0.0000 0.7500 0.3750
As ×4 at 0.5000 0.2500 0.3750
O ×16 at 0.6396 0.0028 0.2966
Volume 72.7 Å³ per formula unit, formation energy -374 kcal/mol
Same arrangement of atoms: CaMoO4, YCrO4, KRuO4, TbCrO4

---

SmAs2O2
Space group P1 (No. 1), 20 atoms in the conventional cell
Cell: a = 7.049 Å, b = 8.255 Å, c = 8.851 Å, α = 107.32 °, β = 98.89 °, γ = 113.11 °
Sm ×1 at 0.7204 0.8698 0.2680
Sm ×1 at 0.4312 0.4606 0.9476
Sm ×1 at 0.9216 0.0937 0.7112
Sm ×1 at 0.0085 0.5864 0.0887
As ×1 at 0.5972 0.0734 0.9003
As ×1 at 0.0482 0.4052 0.6014
As ×1 at 0.3062 0.0769 0.1893
As ×1 at 0.7655 0.8759 0.9233
As ×1 at 0.2275 0.9148 0.8823
As ×1 at 0.0392 0.1976 0.1389
As ×1 at 0.6752 0.3510 0.6275
As ×1 at 0.4511 0.9873 0.5868
O ×1 at 0.7092 0.5870 0.1667
O ×1 at 0.9774 0.1522 0.4842
O ×1 at 0.0880 0.8979 0.2184
O ×1 at 0.3734 0.7024 0.0994
O ×1 at 0.2353 0.1073 0.8149
O ×1 at 0.0884 0.3239 0.0005
O ×1 at 0.7327 0.4636 0.8490
O ×1 at 0.6039 0.8730 0.5017
Volume 107.5 Å³ per formula unit, formation energy -197 kcal/mol

---

Sm2As2O5
Space group Pm (No. 6), 9 atoms in the conventional cell
Cell: a = 4.158 Å, b = 8.561 Å, c = 4.235 Å, β = 92.53 °
Sm ×2 at 0.4896 0.7603 0.5290
As ×1 at 0.9068 0.0000 0.1075
As ×1 at 0.1274 0.5000 0.0038
O ×2 at 0.5654 0.8482 0.0266
O ×1 at 0.3631 0.5000 0.3604
O ×2 at 0.9951 0.8504 0.4569
Volume 150.6 Å³ per formula unit, formation energy -439 kcal/mol


# Crystal structure (±0.03 eV/atom)

Sm2As4O9
Space group P-1 (No. 2), 30 atoms in the conventional cell
Cell: a = 6.789 Å, b = 7.537 Å, c = 9.499 Å, α = 96.57 °, β = 103.58 °, γ = 104.40 °
Sm ×2; neighbours 9 O at 2.34–2.83 Å
Sm ×2; neighbours 8 O at 2.32–2.62 Å
As ×2; neighbours 3 O at 1.73–1.84 Å
As ×2; neighbours 3 O at 1.72–1.83 Å
As ×2; neighbours 3 O at 1.71–1.86 Å
As ×2; neighbours 3 O at 1.72–1.88 Å
O ×2; neighbours 1 As at 1.73 Å, 2 Sm at 2.37–2.46 Å
O ×2; neighbours 2 As at 1.83 Å, 1 Sm at 2.44 Å
O ×2; neighbours 2 As at 1.79 Å
O ×2; neighbours 1 As at 1.72 Å, 2 Sm at 2.47–2.54 Å
O ×2; neighbours 1 As at 1.77 Å, 3 Sm at 2.40–2.62 Å
O ×2; neighbours 1 As at 1.71 Å, 2 Sm at 2.34 Å
O ×2; neighbours 1 As at 1.72 Å, 2 Sm at 2.32–2.43 Å
O ×2; neighbours 1 As at 1.78 Å, 3 Sm at 2.34–2.53 Å
O ×2; neighbours 2 As at 1.86–1.88 Å, 2 Sm at 2.55–2.83 Å
Volume 224.9 Å³ per formula unit, formation energy -2.303 eV/atom